Relaxed crystal structure (computed, machine-learned potential, ±1.2 kcal/mol per atom)

LiMg6Fe
Space group Amm2 (No. 38), 16 atoms in the conventional cell
Cell: a = 4.769 Å, b = 6.883 Å, c = 9.681 Å
Li ×2 at 0.0000 0.5000 0.1084; neighbours 10 Mg at 2.88–3.28 Å
Mg ×4 at 0.5000 0.2674 0.1344; neighbours 2 Li at 2.88 Å, 2 Fe at 2.96–2.99 Å, 7 Mg at 2.97–3.27 Å
Mg ×2 at 0.5000 0.5000 0.8752; neighbours 10 Mg at 2.97–3.43 Å, 2 Li at 3.28 Å, 2 Fe at 3.45 Å
Mg ×4 at 0.0000 0.2235 0.8654; neighbours 2 Fe at 2.85 Å, 7 Mg at 2.91–3.27 Å, 2 Li at 2.93–3.03 Å
Mg ×2 at 0.0000 0.5000 0.6204; neighbours 10 Mg at 2.91–3.43 Å, 2 Fe at 3.23 Å
Fe ×2 at 0.5000 0.5000 0.3956; neighbours 12 Mg at 2.85–3.45 Å
Volume 158.9 Å³ per formula unit, formation energy 22 kcal/mol